# Crystal structures (calculated, ±6 kJ/mol per atom)

U2Ni21B6
Space group Fm-3m (No. 225), 116 atoms in the conventional cell
Cell: a = 10.602 Å
U ×8 at 0.7500 0.2500 0.2500
Ni ×48 at 0.3299 0.5000 0.1701
Ni ×32 at 0.3860 0.1140 0.1140
Ni ×4 at 0.0000 0.0000 0.0000
B ×24 at 0.5000 0.2344 0.0000
Volume 298.0 Å³ per formula unit, formation energy -918 kJ/mol
Same arrangement of atoms: Hf2Ni21B6, Yb2Ni21B6, Ti2Co21B6, Ni21In2B6

Na14Zn2Ti6Si9S3O48
Space group P1 (No. 1), 246 atoms in the conventional cell
Cell: a = 8.899 Å, b = 15.332 Å, c = 21.462 Å, α = 90.17 °, β = 90.15 °, γ = 90.04 °
Na: neighbours 6 to 9 O at 2.24–3.05 Å
Ti: neighbours 6 O at 1.77–2.45 Å
Zn: neighbours 4 to 6 O at 1.91–2.28 Å
Si: neighbours 4 O at 1.58–1.69 Å
S: neighbours 4 O at 1.45–1.51 Å
O: neighbours 0 to 1 Si at 1.58–1.69 Å, 0 to 1 Ti at 1.77–2.45 Å, 0 to 3 Na at 2.24–3.05 Å, 0 to 1 S at 1.45–1.51 Å, 0 to 1 Zn at 1.91–2.28 Å
Volume 976.1 Å³ per formula unit, formation energy -20957 kJ/mol

Mn3Ni9Ga4
Space group P4/mmm (No. 123), 16 atoms in the conventional cell
Cell: a = 5.477 Å, c = 6.356 Å
Mn ×2 at 0.5000 0.0000 0.0000
Mn ×1 at 0.0000 0.0000 0.5000
Ga ×1 at 0.0000 0.0000 0.0000
Ga ×2 at 0.0000 0.5000 0.5000
Ga ×1 at 0.5000 0.5000 0.0000
Ni ×8 at 0.2536 0.2536 0.2527
Ni ×1 at 0.5000 0.5000 0.5000
Volume 190.6 Å³ per formula unit, formation energy -554 kJ/mol

Nd3Zn11
Space group Immm (No. 71), 28 atoms in the conventional cell
Cell: a = 4.457 Å, b = 8.810 Å, c = 13.207 Å
Nd ×4 at 0.5000 0.5000 0.7942
Nd ×2 at 0.5000 0.5000 0.5000
Zn ×8 at 0.0000 0.3588 0.3436
Zn ×4 at 0.5000 0.6814 0.0000
Zn ×8 at 0.0000 0.2842 0.1402
Zn ×2 at 0.0000 0.5000 0.0000
Volume 259.3 Å³ per formula unit, formation energy -466 kJ/mol

Ca3CuMnO6
Space group P2_1/c (No. 14), 44 atoms in the conventional cell
Cell: a = 6.313 Å, b = 9.098 Å, c = 10.572 Å, β = 123.50 °
Ca ×4 at 0.2812 0.9311 0.1737
Ca ×4 at 0.7950 0.4365 0.6829
Ca ×4 at 0.2457 0.8832 0.5034
Mn ×4 at 0.7652 0.7539 0.7533
Cu ×4 at 0.6696 0.7737 0.4716
O ×4 at 0.4868 0.6790 0.2691
O ×4 at 0.9900 0.8589 0.9288
O ×4 at 0.0324 0.8177 0.2455
O ×4 at 0.7191 0.5842 0.1273
O ×4 at 0.2203 0.4100 0.1277
O ×4 at 0.4737 0.3465 0.4364
Volume 126.6 Å³ per formula unit, formation energy -2685 kJ/mol

LiSm6B3O14
Space group P2_1/c (No. 14), 96 atoms in the conventional cell
Cell: a = 8.523 Å, b = 15.727 Å, c = 12.116 Å, β = 132.17 °
Li ×4 at 0.6042 0.6134 0.4373
Sm ×4 at 0.9439 0.8231 0.3050
Sm ×4 at 0.5136 0.3259 0.0487
Sm ×4 at 0.6584 0.3576 0.4245
Sm ×4 at 0.8360 0.5138 0.2832
Sm ×4 at 0.2651 0.5044 0.0643
Sm ×4 at 0.0902 0.6648 0.1696
B ×4 at 0.9590 0.8272 0.0285
B ×4 at 0.7045 0.9995 0.1439
B ×4 at 0.5414 0.6936 0.2242
O ×4 at 0.6122 0.7528 0.1806
O ×4 at 0.8066 0.4658 0.6012
O ×4 at 0.5656 0.4206 0.2182
O ×4 at 0.6424 0.9159 0.1149
O ×4 at 0.9859 0.9108 0.0115
O ×4 at 0.8601 0.7990 0.0757
O ×4 at 0.6685 0.4495 0.7168
O ×4 at 0.7969 0.5985 0.1049
O ×4 at 0.9732 0.9112 0.4654
O ×4 at 0.7880 0.4148 0.1234
O ×4 at 0.7779 0.2326 0.1203
O ×4 at 0.5482 0.2217 0.2213
O ×4 at 0.5521 0.6094 0.1989
O ×4 at 0.0525 0.7668 0.0059
Volume 300.9 Å³ per formula unit, formation energy -7989 kJ/mol